Relaxed crystal structures (computed, from a machine-learned potential, ±1.2 kcal/mol per atom)

### Nd6Fe13Ag
Space group I4/mcm (No. 140), 80 atoms in the conventional cell
Cell: a = 8.050 Å, c = 22.574 Å
Nd ×16 at 0.1617 0.6617 0.3113; neighbours 4 Fe at 2.90–3.27 Å, 2 Ag at 3.32 Å, 10 Nd at 3.42–4.27 Å
Nd ×8 at 0.0000 0.0000 0.1094; neighbours 12 Fe at 3.03–3.24 Å, 1 Ag at 3.17 Å, 5 Nd at 3.51–4.94 Å
Fe ×16 at 0.1777 0.6777 0.4393; neighbours 9 Fe at 2.44–2.74 Å, 3 Nd at 2.90–3.16 Å
Fe ×16 at 0.2082 0.0669 0.0000; neighbours 11 Fe at 2.41–3.52 Å, 2 Nd at 3.03 Å
Fe ×16 at 0.3846 0.8846 0.4026; neighbours 7 Fe at 2.50–2.65 Å, 5 Nd at 3.06–3.27 Å
Fe ×4 at 0.0000 0.5000 0.5000; neighbours 12 Fe at 2.41–2.56 Å
Ag ×4 at 0.5000 0.5000 0.2500; neighbours 10 Nd at 3.17–3.32 Å
Volume 365.7 Å³ per formula unit, formation energy -5 kcal/mol

### AgFeO3
Space group Pm-3m (No. 221), 5 atoms in the conventional cell
Cell: a = 3.751 Å
Fe ×1 at 0.0000 0.0000 0.0000; neighbours 6 O at 1.88 Å
Ag ×1 at 0.5000 0.5000 0.5000; neighbours 12 O at 2.65 Å
O ×3 at 0.0000 0.0000 0.5000; neighbours 2 Fe at 1.88 Å, 4 Ag at 2.65 Å
Volume 52.8 Å³ per formula unit, formation energy -68 kcal/mol

### Ag7Fe3P8O28
Space group P2_1/c (No. 14), 184 atoms in the conventional cell
Cell: a = 9.512 Å, b = 8.418 Å, c = 27.922 Å, β = 93.31 °
Fe ×4 at 0.7485 0.6726 0.2513; neighbours 6 O at 1.98–2.09 Å
Fe ×4 at 0.9331 0.2782 0.0644; neighbours 6 O at 1.98–2.03 Å
Fe ×4 at 0.4336 0.7780 0.0632; neighbours 6 O at 1.98–2.02 Å
Ag ×4 at 0.9935 0.8645 0.0536; neighbours 6 O at 2.31–2.73 Å
Ag ×4 at 0.4979 0.6455 0.9385; neighbours 6 O at 2.24–2.75 Å
Ag ×4 at 0.7292 0.9271 0.1425; neighbours 5 O at 2.33–2.70 Å
Ag ×4 at 0.7403 0.9020 0.3537; neighbours 6 O at 2.36–2.76 Å
Ag ×4 at 0.2864 0.8126 0.3097; neighbours 5 O at 2.31–2.76 Å
Ag ×4 at 0.2540 0.8565 0.1690; neighbours 5 O at 2.43–2.66 Å
Ag ×4 at 0.9634 0.6439 0.1470; neighbours 3 O at 2.21–2.60 Å
P ×4 at 0.0451 0.4872 0.2444; neighbours 4 O at 1.51–1.62 Å
P ×4 at 0.4497 0.4950 0.2548; neighbours 4 O at 1.49–1.62 Å
P ×4 at 0.9802 0.6111 0.3351; neighbours 4 O at 1.51–1.61 Å
P ×4 at 0.5281 0.6170 0.1654; neighbours 4 O at 1.50–1.61 Å
P ×4 at 0.2439 0.0924 0.0583; neighbours 4 O at 1.48–1.61 Å
P ×4 at 0.2586 0.4113 0.9443; neighbours 4 O at 1.51–1.60 Å
P ×4 at 0.6686 0.0378 0.0331; neighbours 4 O at 1.51–1.59 Å
P ×4 at 0.1669 0.5397 0.0347; neighbours 4 O at 1.51–1.60 Å
O ×4 at 0.1191 0.5536 0.2023; neighbours 1 P at 1.51 Å, 2 Ag at 2.21–2.47 Å
O ×4 at 0.3727 0.5610 0.2954; neighbours 1 P at 1.49 Å, 2 Ag at 2.31 Å
O ×4 at 0.1049 0.3302 0.2628; neighbours 1 P at 1.52 Å, 1 Fe at 1.98 Å
O ×4 at 0.6108 0.4892 0.2639; neighbours 1 P at 1.54 Å, 1 Fe at 2.07 Å, 2 Ag at 2.48–2.76 Å
O ×4 at 0.8844 0.4861 0.2360; neighbours 1 P at 1.53 Å, 1 Fe at 2.09 Å, 1 Ag at 2.48 Å
O ×4 at 0.3912 0.3382 0.2349; neighbours 1 P at 1.52 Å, 1 Fe at 1.98 Å, 1 Ag at 2.76 Å
O ×4 at 0.0724 0.6106 0.2885; neighbours 2 P at 1.61 Å, 1 Ag at 2.69 Å
O ×4 at 0.4296 0.6196 0.2105; neighbours 2 P at 1.61 Å
O ×4 at 0.8288 0.6549 0.3181; neighbours 1 P at 1.53 Å, 1 Fe at 1.98 Å, 2 Ag at 2.47–2.66 Å
O ×4 at 0.6762 0.6694 0.1833; neighbours 1 P at 1.53 Å, 1 Fe at 1.98 Å, 1 Ag at 2.52 Å
O ×4 at 0.9869 0.4470 0.3566; neighbours 1 P at 1.51 Å, 4 Ag at 2.48–2.70 Å
O ×4 at 0.5259 0.4520 0.1453; neighbours 1 P at 1.50 Å, 3 Ag at 2.43–2.57 Å
O ×4 at 0.0484 0.7430 0.3654; neighbours 1 P at 1.52 Å, 1 Fe at 1.98 Å
O ×4 at 0.4594 0.7458 0.1336; neighbours 1 P at 1.53 Å, 1 Fe at 1.98 Å, 1 Ag at 2.43 Å
O ×4 at 0.2720 0.9231 0.0764; neighbours 1 P at 1.53 Å, 1 Fe at 2.01 Å, 2 Ag at 2.66–2.73 Å
O ×4 at 0.2293 0.5786 0.9257; neighbours 1 P at 1.52 Å, 1 Fe at 1.99 Å, 1 Ag at 2.62 Å
O ×4 at 0.0855 0.1223 0.0508; neighbours 1 P at 1.53 Å, 1 Fe at 2.01 Å, 1 Ag at 2.34 Å
O ×4 at 0.4156 0.3790 0.9511; neighbours 1 P at 1.52 Å, 1 Fe at 2.01 Å, 1 Ag at 2.41 Å
O ×4 at 0.3184 0.2188 0.0868; neighbours 1 P at 1.48 Å, 2 Ag at 2.24–2.36 Å
O ×4 at 0.1825 0.2849 0.9146; neighbours 1 P at 1.51 Å, 3 Ag at 2.23–2.57 Å
O ×4 at 0.6998 0.9042 0.9950; neighbours 2 P at 1.59–1.61 Å
O ×4 at 0.2005 0.4043 0.9970; neighbours 2 P at 1.60 Å
O ×4 at 0.5981 0.1755 0.0059; neighbours 1 P at 1.52 Å, 1 Fe at 1.98 Å, 1 Ag at 2.38 Å
O ×4 at 0.0956 0.6742 0.0061; neighbours 1 P at 1.52 Å, 1 Fe at 2.01 Å, 1 Ag at 2.33 Å
O ×4 at 0.8064 0.0875 0.0587; neighbours 1 P at 1.51 Å, 1 Fe at 2.01 Å, 1 Ag at 2.60 Å
O ×4 at 0.3033 0.5914 0.0605; neighbours 1 P at 1.51 Å, 1 Fe at 2.00 Å, 1 Ag at 2.75 Å
O ×4 at 0.5744 0.9584 0.0680; neighbours 1 P at 1.52 Å, 1 Fe at 2.02 Å, 1 Ag at 2.49 Å
O ×4 at 0.0712 0.4614 0.0696; neighbours 1 P at 1.52 Å, 1 Fe at 2.03 Å, 1 Ag at 2.76 Å
Volume 558.0 Å³ per formula unit, formation energy -2031 kcal/mol

### RbAg2FeV2O8
Space group P-3 (No. 147), 14 atoms in the conventional cell
Cell: a = 5.461 Å, c = 7.340 Å
Rb ×1 at 0.0000 0.0000 0.0000; neighbours 12 O at 2.99–3.17 Å
V ×2 at 0.6667 0.3333 0.2667; neighbours 4 O at 1.65–1.74 Å
Fe ×1 at 0.0000 0.0000 0.5000; neighbours 6 O at 2.00 Å
Ag ×2 at 0.3333 0.6667 0.2810; neighbours 4 O at 2.32–2.37 Å
O ×2 at 0.3333 0.6667 0.9586; neighbours 1 V at 1.65 Å, 1 Ag at 2.37 Å, 3 Rb at 3.17 Å
O ×6 at 0.2483 0.9178 0.6585; neighbours 1 V at 1.74 Å, 1 Fe at 2.00 Å, 1 Ag at 2.32 Å, 1 Rb at 2.99 Å
Volume 189.6 Å³ per formula unit, formation energy -598 kcal/mol

### AgFeS2O8
Space group C2/m (No. 12), 24 atoms in the conventional cell
Cell: a = 8.006 Å, b = 5.174 Å, c = 7.200 Å, β = 91.62 °
Fe ×2 at 0.0000 0.0000 0.5000; neighbours 6 O at 1.95–2.01 Å
Ag ×2 at 0.0000 0.0000 0.0000; neighbours 6 O at 2.44–2.58 Å
S ×4 at 0.3611 0.0000 0.7184; neighbours 4 O at 1.44–1.49 Å
O ×4 at 0.2880 0.0000 0.8981; neighbours 1 S at 1.44 Å, 1 Ag at 2.44 Å
O ×8 at 0.4693 0.2323 0.6982; neighbours 1 S at 1.49 Å, 1 Fe at 2.01 Å, 1 Ag at 2.58 Å
O ×4 at 0.2391 0.0000 0.5615; neighbours 1 S at 1.47 Å, 1 Fe at 1.95 Å
Volume 149.1 Å³ per formula unit, formation energy -403 kcal/mol

### AgFeSe2O6
Space group Pna2_1 (No. 33), 40 atoms in the conventional cell
Cell: a = 13.937 Å, b = 5.239 Å, c = 7.557 Å
Fe ×4 at 0.6262 0.2951 0.6953; neighbours 6 O at 1.98–2.03 Å
Ag ×4 at 0.1204 0.8691 0.1805; neighbours 5 O at 2.41–2.65 Å
Se ×4 at 0.9733 0.3060 0.0134; neighbours 3 O at 1.69 Å
Se ×4 at 0.7768 0.2760 0.3735; neighbours 3 O at 1.68–1.71 Å
O ×4 at 0.5378 0.5964 0.6846; neighbours 1 Se at 1.70 Å, 1 Fe at 2.00 Å, 1 Ag at 2.51 Å
O ×4 at 0.4121 0.7426 0.4526; neighbours 1 Se at 1.69 Å, 1 Fe at 2.03 Å, 1 Ag at 2.65 Å
O ×4 at 0.2131 0.5126 0.7025; neighbours 1 Se at 1.71 Å, 1 Fe at 2.02 Å, 1 Ag at 2.44 Å
O ×4 at 0.9883 0.5827 0.1264; neighbours 1 Se at 1.70 Å, 1 Fe at 2.01 Å, 1 Ag at 2.41 Å
O ×4 at 0.7400 0.4993 0.7642; neighbours 1 Se at 1.68 Å, 1 Fe at 1.98 Å
O ×4 at 0.6629 0.3404 0.4374; neighbours 1 Se at 1.69 Å, 1 Fe at 2.03 Å, 1 Ag at 2.54 Å
Volume 138.0 Å³ per formula unit, formation energy -241 kcal/mol

### Ag3Sr6Fe5Se4O10
Space group C222 (No. 21), 56 atoms in the conventional cell
Cell: a = 5.621 Å, b = 28.029 Å, c = 5.622 Å
Sr ×4 at 0.7500 0.7500 0.2495; neighbours 12 O at 2.79–2.92 Å
Sr ×8 at 0.2522 0.6200 0.7520; neighbours 4 O at 2.48–2.52 Å, 4 Se at 3.17–3.26 Å
Fe ×8 at 0.2492 0.6833 0.2506; neighbours 5 O at 1.87–2.01 Å
Fe ×2 at 0.5000 0.0000 0.5000; neighbours 4 Se at 2.61 Å
Ag ×2 at 0.5000 0.5000 0.0000; neighbours 4 Se at 2.76 Å
Ag ×2 at 0.0000 0.0000 0.5000; neighbours 4 Se at 2.69 Å
Ag ×2 at 0.5000 0.0000 0.0000; neighbours 4 Se at 2.69 Å
Se ×8 at 0.2380 0.5643 0.2620; neighbours 1 Fe at 2.61 Å, 3 Ag at 2.69–2.76 Å, 4 Sr at 3.17–3.26 Å
O ×4 at 0.7500 0.7500 0.7524; neighbours 2 Fe at 1.87 Å, 4 Sr at 2.79–2.83 Å
O ×4 at 0.5000 0.6736 0.0000; neighbours 2 Fe at 2.01 Å, 4 Sr at 2.48–2.92 Å
O ×4 at 0.0000 0.6743 0.5000; neighbours 2 Fe at 2.00 Å, 4 Sr at 2.52–2.91 Å
O ×4 at 0.0000 0.6739 0.0000; neighbours 2 Fe at 2.00 Å, 4 Sr at 2.50–2.92 Å
O ×4 at 0.5000 0.6742 0.5000; neighbours 2 Fe at 2.00 Å, 4 Sr at 2.50–2.91 Å
Volume 442.9 Å³ per formula unit, formation energy -1240 kcal/mol

### Ag3FeV2O8
Space group C2/c (No. 15), 56 atoms in the conventional cell
Cell: a = 9.735 Å, b = 5.110 Å, c = 14.332 Å, β = 94.14 °
V ×8 at 0.6678 0.9645 0.8945; neighbours 4 O at 1.69–1.76 Å
Fe ×4 at 0.0000 0.0000 0.5000; neighbours 6 O at 1.98–2.02 Å
Ag ×4 at 0.5000 0.4599 0.7500; neighbours 4 O at 2.30–2.40 Å
Ag ×8 at 0.8400 0.4408 0.8576; neighbours 5 O at 2.33–2.52 Å
O ×8 at 0.6652 0.1233 0.7913; neighbours 1 V at 1.69 Å, 3 Ag at 2.33–2.49 Å
O ×8 at 0.6089 0.1789 0.9729; neighbours 1 V at 1.70 Å, 1 Fe at 2.01 Å, 1 Ag at 2.52 Å
O ×8 at 0.5586 0.6890 0.8854; neighbours 1 V at 1.76 Å, 1 Fe at 2.02 Å, 2 Ag at 2.30–2.49 Å
O ×8 at 0.8362 0.8671 0.9250; neighbours 1 V at 1.74 Å, 1 Fe at 1.98 Å, 1 Ag at 2.38 Å
Volume 177.8 Å³ per formula unit, formation energy -513 kcal/mol